Relaxed crystal structures (calculated, ±1.2 kcal/mol per atom)

CaAu6Bi2
Space group P3m1 (No. 156), 18 atoms in the conventional cell
Cell: a = 5.592 Å, c = 13.715 Å
Ca ×1 at 0.3333 0.6667 0.5841; neighbours 12 Au at 3.28 Å, 4 Bi at 3.42–3.47 Å
Ca ×1 at 0.0000 0.0000 0.9159; neighbours 12 Au at 3.26–3.28 Å, 4 Bi at 3.42–3.44 Å
Bi ×1 at 0.0000 0.0000 0.6665; neighbours 12 Au at 3.26–3.29 Å, 4 Ca at 3.42 Å
Bi ×1 at 0.6667 0.3333 0.0017; neighbours 12 Au at 3.25–3.30 Å, 3 Ca at 3.44 Å, 1 Bi at 3.45 Å
Bi ×1 at 0.3333 0.6667 0.3311; neighbours 12 Au at 3.27–3.31 Å, 3 Bi at 3.40 Å, 1 Ca at 3.47 Å
Bi ×1 at 0.6667 0.3333 0.2536; neighbours 12 Au at 3.25–3.32 Å, 4 Bi at 3.40–3.45 Å
Au ×3 at 0.1658 0.8342 0.1227; neighbours 6 Au at 2.78–2.81 Å, 5 Bi at 3.25–3.32 Å, 1 Ca at 3.26 Å
Au ×3 at 0.8334 0.1666 0.4596; neighbours 6 Au at 2.79–2.82 Å, 4 Bi at 3.25–3.31 Å, 2 Ca at 3.28 Å
Au ×3 at 0.4998 0.5002 0.7923; neighbours 6 Au at 2.78–2.81 Å, 3 Ca at 3.27 Å, 3 Bi at 3.29 Å
Au ×1 at 0.0000 0.0000 0.2911; neighbours 6 Au at 2.81 Å, 6 Bi at 3.27 Å
Au ×1 at 0.6667 0.3333 0.6251; neighbours 6 Au at 2.79–2.81 Å, 3 Ca at 3.28 Å, 3 Bi at 3.28 Å
Au ×1 at 0.3333 0.6667 0.9574; neighbours 6 Au at 2.78 Å, 3 Ca at 3.28 Å, 3 Bi at 3.29 Å
Volume 185.7 Å³ per formula unit, formation energy -45 kcal/mol

DyRhZn
Space group Pnma (No. 62), 12 atoms in the conventional cell
Cell: a = 6.845 Å, b = 4.011 Å, c = 8.049 Å
Dy ×4 at 0.0376 0.7500 0.3169; neighbours 6 Rh at 2.87–4.05 Å, 6 Zn at 3.10–3.39 Å, 6 Dy at 3.59–4.01 Å
Zn ×4 at 0.6362 0.7500 0.5625; neighbours 4 Rh at 2.62–2.66 Å, 2 Zn at 2.92 Å, 6 Dy at 3.10–3.39 Å
Rh ×4 at 0.2452 0.2500 0.1244; neighbours 4 Zn at 2.62–2.66 Å, 6 Dy at 2.87–4.05 Å
Volume 55.3 Å³ per formula unit, formation energy -50 kcal/mol

MgAl2S4
Space group Fd-3m (No. 227), 56 atoms in the conventional cell, origin choice 2
Cell: a = 10.121 Å
Mg ×8 at 0.6250 0.1250 0.6250; neighbours 4 S at 2.40 Å
Al ×16 at 0.2500 0.0000 0.7500; neighbours 6 S at 2.42 Å
S ×32 at 0.4882 0.2618 0.4882; neighbours 1 Mg at 2.40 Å, 3 Al at 2.42 Å
Volume 129.6 Å³ per formula unit, formation energy -235 kcal/mol